Bond lengths by coordination number (computed, machine-learned potential)

| bond | neighbours | average length, median (Å) | average length, middle 80% (Å) | crystals | example |
| --- | --- | --- | --- | --- | --- |
| W(II)–O | 4 | 2.13 | 2.11–2.15 | 4 | CaWP4O12 |
| Pt(II)–O | 4 | 2.04 | 2.00–2.06 | 13 | BaNd2PtO5 |
| Au(II)–O | 4 | 2.01 | 1.99–2.08 | 6 | La2AuO4 |